Crystal structures of Mg14GaB (calculated, ±2 kcal/mol)

A) Pm, 338.6 Å³ per formula unit, energy above the lowest 0.0 kcal/mol; a = 6.204 Å, b = 8.974 Å, c = 6.306 Å, β = 105.3 °
   Mg: 9 to 11 Mg at 2.90–3.33 Å, 0 to 1 B at 2.45–2.60 Å, 0 to 2 Ga at 2.88–3.28 Å
   Ga: 10 Mg at 2.88–3.28 Å
   B: 8 Mg at 2.45–2.60 Å

B) P1, 343.3 Å³ per formula unit, energy above the lowest 3.9 kcal/mol; a = 5.992 Å, b = 6.248 Å, c = 10.031 Å, α = 85.5 °, β = 79.3 °, γ = 68.5 °
   Mg: 0 to 1 B at 2.37–2.64 Å, 7 to 11 Mg at 2.90–3.52 Å, 0 to 2 Ga at 2.76–3.23 Å
   Ga: 10 Mg at 2.76–3.23 Å
   B: 7 Mg at 2.37–2.64 Å

Crystal structures of BaMg6Ga (±1.2 kcal/mol)

a) Amm2, 214.9 Å³ per formula unit, relative energy 10.7 kcal/mol
   Ba: 2 Ga at 3.41 Å, 14 Mg at 3.46–4.13 Å, 2 Ba at 4.90 Å
   Mg: 1 Ga at 2.87 Å, 8 Mg at 2.93–3.49 Å, 2 Ba at 3.65–4.11 Å
   Mg: 2 Ga at 2.92 Å, 5 Mg at 3.06–3.17 Å, 2 Ba at 3.47 Å
   Mg: 8 Mg at 3.05–3.29 Å, 2 Ba at 3.46 Å
   Mg: 6 Mg at 3.29–3.49 Å, 4 Ba at 4.13 Å
   Ga: 6 Mg at 2.87–2.92 Å, 2 Ba at 3.41 Å
b) Pm, 211.6 Å³ per formula unit, relative energy 0.0 kcal/mol
   Ba: 2 Ga at 3.47 Å, 14 Mg at 3.52–4.27 Å, 2 Ba at 4.80 Å
   Mg: 2 Ga at 2.90 Å, 6 Mg at 3.00–3.27 Å, 2 Ba at 3.52–3.61 Å
   Mg: 2 Ga at 2.98 Å, 6 Mg at 3.00–3.15 Å, 2 Ba at 3.66–3.94 Å
   Mg: 8 Mg at 3.09–3.33 Å, 2 Ba at 3.69 Å
   Mg: 2 Ga at 2.95–3.19 Å, 8 Mg at 3.00–3.49 Å, 2 Ba at 4.27 Å
   Mg: 1 Ga at 2.81 Å, 7 Mg at 3.00–3.49 Å, 2 Ba at 3.67 Å
   Mg: 1 Ga at 2.82 Å, 5 Mg at 3.09–3.26 Å, 4 Ba at 3.72–3.82 Å
   Ga: 8 Mg at 2.81–3.19 Å, 2 Ba at 3.47 Å

Relaxed crystal structures (±1.2 kcal/mol per atom)

LiBa4Ga5Se12
Space group P-42_1c (No. 114), 44 atoms in the conventional cell
Cell: a = 13.559 Å, c = 6.493 Å
Ba ×8 at 0.0208 0.3066 0.4500; neighbours 9 Se at 3.25–4.15 Å
Li ×2 at 0.0000 0.0000 0.5000; neighbours 4 Se at 2.52 Å
Ga ×8 at 0.2437 0.1435 0.0512; neighbours 4 Se at 2.35–2.42 Å
Ga ×2 at 0.0000 0.0000 0.0000; neighbours 4 Se at 2.40 Å
Se ×8 at 0.3582 0.0138 0.0492; neighbours 1 Ga at 2.35 Å, 4 Ba at 3.25–3.36 Å
Se ×8 at 0.3038 0.2946 0.2064; neighbours 2 Ga at 2.41–2.42 Å, 3 Ba at 3.36–4.15 Å
Se ×8 at 0.0962 0.0960 0.2361; neighbours 2 Ga at 2.40–2.42 Å, 1 Li at 2.52 Å, 2 Ba at 3.34–3.85 Å
Volume 596.8 Å³ per formula unit, formation energy -742 kcal/mol

Ba6Lu2Ga4O15
Space group P2/c (No. 13), 54 atoms in the conventional cell
Cell: a = 7.872 Å, b = 5.913 Å, c = 18.297 Å, β = 91.38 °
Ba ×4 at 0.5010 0.7542 0.0782; neighbours 10 O at 2.50–3.11 Å
Ba ×4 at 0.0252 0.7497 0.0896; neighbours 10 O at 2.72–3.48 Å
Ba ×2 at 0.0000 0.7219 0.7500; neighbours 10 O at 2.64–3.60 Å
Ba ×2 at 0.5000 0.6760 0.7500; neighbours 8 O at 2.69–2.97 Å
Lu ×4 at 0.2468 0.7485 0.9103; neighbours 6 O at 2.16–2.32 Å
Ga ×4 at 0.2451 0.7458 0.5578; neighbours 4 O at 1.85–1.87 Å
Ga ×4 at 0.2302 0.7709 0.2670; neighbours 4 O at 1.80–1.86 Å
O ×2 at 0.0000 0.1945 0.7500; neighbours 2 Ga at 1.84 Å, 4 Ba at 2.79–3.12 Å
O ×4 at 0.2320 0.5129 0.0008; neighbours 1 Ga at 1.85 Å, 1 Lu at 2.17 Å, 4 Ba at 2.72–3.02 Å
O ×4 at 0.0451 0.7658 0.6085; neighbours 1 Ga at 1.85 Å, 1 Lu at 2.32 Å, 3 Ba at 2.64–3.07 Å
O ×4 at 0.2328 0.0127 0.9918; neighbours 1 Ga at 1.87 Å, 1 Lu at 2.16 Å, 4 Ba at 2.84–3.02 Å
O ×4 at 0.3118 0.3349 0.6825; neighbours 1 Ga at 1.80 Å, 4 Ba at 2.50–3.60 Å
O ×4 at 0.2468 0.4572 0.8367; neighbours 1 Ga at 1.86 Å, 1 Lu at 2.19 Å, 4 Ba at 2.79–2.93 Å
O ×4 at 0.2790 0.9609 0.8123; neighbours 1 Ga at 1.83 Å, 1 Lu at 2.21 Å, 4 Ba at 2.69–3.48 Å
O ×4 at 0.4694 0.7541 0.5899; neighbours 1 Ga at 1.85 Å, 1 Lu at 2.23 Å, 4 Ba at 2.93–3.09 Å
Volume 425.8 Å³ per formula unit, formation energy -1882 kcal/mol

BaMg14Ga
Space group Amm2 (No. 38), 32 atoms in the conventional cell
Cell: a = 10.437 Å, b = 6.405 Å, c = 11.688 Å
Ba ×2 at 0.5000 0.5000 0.6903; neighbours 2 Ga at 3.25 Å, 14 Mg at 3.30–4.27 Å
Mg ×2 at 0.0000 0.5000 0.6660; neighbours 12 Mg at 3.14–3.36 Å
Mg ×2 at 0.0000 0.0000 0.6672; neighbours 12 Mg at 3.15–3.38 Å
Mg ×4 at 0.5000 0.7508 0.4384; neighbours 1 Ga at 2.86 Å, 8 Mg at 3.16–3.44 Å, 2 Ba at 3.31–3.35 Å
Mg ×4 at 0.0000 0.7407 0.4157; neighbours 12 Mg at 3.06–3.42 Å
Mg ×8 at 0.2404 0.7513 0.5770; neighbours 10 Mg at 3.14–3.46 Å, 1 Ga at 3.23 Å, 1 Ba at 3.42 Å
Mg ×4 at 0.2306 0.0000 0.3389; neighbours 11 Mg at 3.06–3.46 Å, 1 Ba at 3.30 Å
Mg ×4 at 0.2721 0.5000 0.3208; neighbours 1 Ga at 3.17 Å, 11 Mg at 3.18–3.42 Å, 2 Ba at 4.27 Å
Ga ×2 at 0.5000 0.0000 0.6417; neighbours 8 Mg at 2.86–3.23 Å, 2 Ba at 3.25 Å
Volume 390.7 Å³ per formula unit, formation energy 13 kcal/mol

Ba6Ga5N
Space group R-3c (No. 167), 72 atoms in the conventional cell
Cell: a = 7.855 Å, c = 41.676 Å
Ba ×36 at 0.1100 0.3398 0.1307; neighbours 1 N at 2.72 Å, 5 Ga at 3.43–3.64 Å
Ga ×18 at 0.2022 0.0000 0.2500; neighbours 4 Ga at 2.71–2.75 Å, 6 Ba at 3.43–3.61 Å
Ga ×12 at 0.0000 0.0000 0.1972; neighbours 3 Ga at 2.71 Å, 6 Ba at 3.46–3.64 Å
N ×6 at 0.3333 0.6667 0.1667; neighbours 6 Ba at 2.72 Å
Volume 371.1 Å³ per formula unit, formation energy -145 kcal/mol

Crystal structures of GaH20C2NS2O14 (±30 kJ/mol)

a) P2_1, 357.7 Å³ per formula unit, energy above the lowest 0.0 kJ/mol
   Ga: 6 O at 1.94–1.97 Å
   H: 0 to 1 C at 1.08 Å, 0 to 1 O at 0.98–1.00 Å, 0 to 1 N at 1.02 Å
   C: 3 H at 1.08 Å, 1 N at 1.48 Å
   S: 4 O at 1.46–1.49 Å
   N: 2 H at 1.02 Å, 2 C at 1.48 Å
   O: 0 to 1 S at 1.46–1.49 Å, 0 to 2 H at 0.98–1.00 Å, 0 to 1 Ga at 1.94–1.97 Å

b) Pc, 382.7 Å³ per formula unit, energy above the lowest 0.4 kJ/mol
   Ga: 6 O at 1.94–1.96 Å
   H: 0 to 1 C at 1.09 Å, 0 to 1 O at 0.99 Å, 0 to 1 N at 1.03 Å
   C: 3 H at 1.09 Å, 1 N at 1.48 Å
   S: 4 O at 1.46–1.48 Å
   N: 2 H at 1.03 Å, 2 C at 1.48 Å
   O: 0 to 2 H at 0.99 Å, 0 to 1 Ga at 1.94–1.96 Å, 0 to 1 S at 1.46–1.48 Å

Crystal structures of Ga2C3N6 (±1.7 kcal/mol)

A) P1, 185.4 Å³ per formula unit, energy above the lowest 5.8 kcal/mol
   Ga: 4 N at 1.83–1.93 Å
   C: 2 N at 1.18–1.26 Å
   N: 1 C at 1.18–1.26 Å, 1 to 2 Ga at 1.83–1.93 Å
B) R-3c, 123.8 Å³ per formula unit, energy above the lowest 0.0 kcal/mol
   Ga: 6 N at 2.02–2.09 Å
   C: 2 N at 1.22 Å
   N: 1 C at 1.22 Å, 2 Ga at 2.02–2.09 Å

Crystal structures of GaSiC4N (±1.1 kcal/mol)

A) C2/c, 134.9 Å³ per formula unit, relative energy 15.8 kcal/mol
   Ga: 2 to 3 N at 1.87–2.18 Å, 1 C at 1.89–1.99 Å
   Si: 1 N at 1.69–1.71 Å, 3 C at 1.80–1.91 Å
   C: 1 to 3 C at 1.35–1.56 Å, 0 to 1 Si at 1.80–1.91 Å, 0 to 1 Ga at 1.89–1.99 Å
   N: 1 Si at 1.69–1.71 Å, 2 to 3 Ga at 1.87–2.18 Å

B) Cc, 99.9 Å³ per formula unit, relative energy 0.0 kcal/mol
   Ga: 2 to 3 N at 1.89–2.22 Å, 1 to 2 C at 1.95–2.03 Å
   Si: 1 N at 1.63–1.71 Å, 1 to 3 C at 1.77–1.89 Å, 0 to 1 Si at 2.33 Å
   C: 1 to 3 C at 1.27–1.54 Å, 0 to 1 Si at 1.77–1.89 Å, 0 to 1 Ga at 1.95–2.03 Å
   N: 1 Si at 1.63–1.71 Å, 2 to 3 Ga at 1.89–2.22 Å

Crystal structures of GaH15C5P2N2O8 (±7 meV/atom)

a) Pnnm, 296.6 Å³ per formula unit, energy above the lowest 0 meV/atom; a = 8.864 Å, b = 15.036 Å, c = 8.903 Å
   Ga: 4 O at 1.82–1.84 Å
   P: 4 O at 1.49–1.56 Å
   H: 0 to 1 O at 1.02 Å, 0 to 1 C at 1.08 Å, 0 to 1 N at 1.04 Å
   C: 2 to 3 H at 1.08 Å, 1 N at 1.47 Å, 0 to 1 C at 1.51 Å
   N: 1 to 2 H at 1.04 Å, 2 to 3 C at 1.47 Å
   O: 1 P at 1.49–1.56 Å, 0 to 1 H at 1.02 Å, 0 to 1 Ga at 1.82–1.84 Å
b) P2_1/c, 296.9 Å³ per formula unit, energy above the lowest 0 meV/atom; a = 8.834 Å, b = 15.171 Å, c = 12.356 Å, β = 134.2 °
   Ga: 4 O at 1.81–1.84 Å
   P: 4 O at 1.49–1.57 Å
   H: 0 to 1 O at 1.01 Å, 0 to 1 N at 1.04 Å, 0 to 1 C at 1.09 Å
   C: 2 to 3 H at 1.09 Å, 1 N at 1.47 Å, 0 to 1 C at 1.51 Å
   N: 1 to 2 H at 1.04 Å, 2 to 3 C at 1.47 Å
   O: 1 P at 1.49–1.57 Å, 0 to 1 H at 1.01 Å, 0 to 1 Ga at 1.81–1.84 Å

Relaxed crystal structures (±1.2 kcal/mol per atom)

GaSiC4N
Space group C2/c (No. 15), 112 atoms in the conventional cell
Cell: a = 16.343 Å, b = 10.497 Å, c = 13.515 Å, β = 111.44 °
Ga ×8; neighbours 2 N at 1.87–1.92 Å, 1 C at 1.89 Å
Ga ×8; neighbours 3 N at 1.92–2.18 Å, 1 C at 1.99 Å
Si ×8; neighbours 1 N at 1.71 Å, 3 C at 1.84–1.91 Å
Si ×8; neighbours 1 N at 1.69 Å, 3 C at 1.80–1.82 Å
C ×8; neighbours 1 C at 1.35 Å, 1 Si at 1.84 Å, 1 Ga at 1.89 Å
C ×8; neighbours 1 C at 1.35 Å, 1 Si at 1.82 Å, 1 Ga at 1.99 Å
C ×8; neighbours 2 C at 1.35–1.45 Å, 1 Si at 1.91 Å
C ×8; neighbours 3 C at 1.38–1.56 Å
C ×8; neighbours 2 C at 1.38–1.56 Å, 1 Si at 1.88 Å
C ×8; neighbours 2 C at 1.41–1.50 Å, 1 Si at 1.81 Å
C ×8; neighbours 2 C at 1.41–1.50 Å, 1 Si at 1.80 Å
C ×8; neighbours 3 C at 1.35–1.41 Å
N ×8; neighbours 1 Si at 1.71 Å, 2 Ga at 1.87–1.92 Å
N ×8; neighbours 1 Si at 1.69 Å, 3 Ga at 1.92–2.18 Å
Volume 134.9 Å³ per formula unit, formation energy 126 kcal/mol

AgTa4S8
Space group Pm (No. 6), 13 atoms in the conventional cell
Cell: a = 5.754 Å, b = 3.318 Å, c = 13.262 Å, β = 98.26 °
Ta ×1; neighbours 6 S at 2.44–2.50 Å
Ta ×1; neighbours 6 S at 2.45–2.48 Å
Ta ×1; neighbours 6 S at 2.45–2.49 Å
Ta ×1; neighbours 6 S at 2.43–2.48 Å
Ag ×1; neighbours 4 S at 2.39–2.63 Å
S ×1; neighbours 1 Ag at 2.39 Å, 3 Ta at 2.48 Å
S ×1; neighbours 3 Ta at 2.45 Å
S ×1; neighbours 3 Ta at 2.46–2.49 Å, 1 Ag at 2.61 Å
S ×1; neighbours 3 Ta at 2.48–2.50 Å, 2 Ag at 2.63 Å
S ×1; neighbours 3 Ta at 2.47 Å
S ×1; neighbours 3 Ta at 2.43–2.45 Å
S ×1; neighbours 3 Ta at 2.44 Å
S ×1; neighbours 3 Ta at 2.46 Å
Volume 250.6 Å³ per formula unit, formation energy -331 kcal/mol